Crystal structures of Mg6YCr (computed, machine-learned potential, ±1.2 kcal/mol)

A) Amm2, 185.0 Å³ per formula unit, energy above the lowest 1.6 kcal/mol
   Y: 10 Mg at 3.16–3.30 Å, 2 Cr at 3.17 Å
   Mg: 8 Mg at 3.12–3.25 Å, 2 Cr at 3.13–3.42 Å, 2 Y at 3.26–3.30 Å
   Mg: 8 Mg at 3.09–3.44 Å, 2 Cr at 3.11 Å, 2 Y at 3.20 Å
   Mg: 10 Mg at 3.15–3.36 Å, 2 Y at 3.16 Å
   Mg: 10 Mg at 3.11–3.44 Å, 2 Cr at 3.11 Å
   Cr: 10 Mg at 3.11–3.42 Å, 2 Y at 3.17 Å

B) Amm2, 184.4 Å³ per formula unit, energy above the lowest 0.0 kcal/mol
   Y: 2 Cr at 3.10 Å, 10 Mg at 3.18–3.36 Å
   Mg: 8 Mg at 3.07–3.41 Å, 2 Cr at 3.13 Å, 2 Y at 3.18–3.36 Å
   Mg: 10 Mg at 3.14–3.41 Å, 2 Y at 3.20 Å
   Mg: 8 Mg at 3.07–3.27 Å, 2 Cr at 3.15–3.39 Å, 2 Y at 3.22 Å
   Mg: 10 Mg at 3.15–3.27 Å, 2 Cr at 3.19 Å
   Cr: 2 Y at 3.10 Å, 10 Mg at 3.13–3.39 Å


Crystal structures of Y2CrN3 (±4 kJ/mol)

1) C2/c, 76.0 Å³ per formula unit, relative energy 20.7 kJ/mol; a = 5.108 Å, b = 10.536 Å, c = 11.335 Å, β = 94.7 °
   Y (0.728, 0.295, 0.354): 7 N at 2.34–2.75 Å
   Y (0.764, 0.107, 0.072): 7 N at 2.33–2.66 Å
   Cr (0.794, 0.495, 0.173): 4 N at 1.80–1.92 Å
   N (0.500, 0.127, 0.250): 2 Cr at 1.91 Å, 4 Y at 2.38–2.53 Å
   N (0.803, 0.319, 0.130): 1 Cr at 1.92 Å, 5 Y at 2.33–2.75 Å
   N (0.744, 0.403, 0.535): 1 Cr at 1.90 Å, 5 Y at 2.34–2.66 Å
   N (0.500, 0.492, 0.250): 2 Cr at 1.80 Å, 4 Y at 2.57–2.61 Å

2) Immm, 76.0 Å³ per formula unit, relative energy 0.0 kJ/mol; a = 3.318 Å, b = 3.672 Å, c = 12.466 Å
   Y (0.000, 0.000, 0.849): 7 N at 2.33–2.51 Å
   Cr (0.500, 0.500, 0.000): 4 N at 1.84–2.02 Å
   N (0.000, 0.500, 0.500): 2 Cr at 1.84 Å, 4 Y at 2.51 Å
   N (0.000, 0.000, 0.662): 1 Cr at 2.02 Å, 5 Y at 2.33–2.48 Å


Crystal structures of YCrO3 (±0.8 kcal/mol)

1) P6_3cm, 61.2 Å³ per formula unit, relative energy 24.7 kcal/mol
   Y: 7 O at 2.24–2.52 Å
   Y: 7 O at 2.26–2.38 Å
   Cr: 5 O at 1.92–2.02 Å
   O: 3 Cr at 2.01 Å, 1 Y at 2.52 Å
   O: 3 Cr at 2.02 Å, 1 Y at 2.38 Å
   O: 1 Cr at 1.92 Å, 3 Y at 2.28 Å
   O: 1 Cr at 1.93 Å, 3 Y at 2.24 Å
2) Pm-3m, 53.9 Å³ per formula unit, relative energy 32.7 kcal/mol
   Y: 12 O at 2.67 Å
   Cr: 6 O at 1.89 Å
   O: 2 Cr at 1.89 Å, 4 Y at 2.67 Å
3) Pnma, 54.1 Å³ per formula unit, relative energy 0.0 kcal/mol
   Y: 9 O at 2.22–3.13 Å
   Cr: 6 O at 1.97–1.99 Å
   O: 2 Cr at 1.97 Å, 3 Y at 2.22–3.13 Å
   O: 2 Cr at 1.98 Å, 3 Y at 2.27–2.63 Å
4) P6_3/mmc, 61.8 Å³ per formula unit, relative energy 26.9 kcal/mol
   Y: 8 O at 2.25–2.94 Å
   Cr: 5 O at 1.92–2.01 Å
   O: 1 Cr at 1.92 Å, 3 Y at 2.25 Å
   O: 3 Cr at 2.01 Å, 2 Y at 2.94 Å


Crystal structures of Y2Cr2O7 (±1.7 kcal/mol)

1) I4_1/a, 121.6 Å³ per formula unit, energy above the lowest 0.0 kcal/mol; a = 7.009 Å, c = 9.900 Å
   Y: 8 O at 2.15–2.47 Å
   Cr: 6 O at 1.88–1.94 Å
   O: 2 to 4 Y at 2.15–2.47 Å, 0 to 2 Cr at 1.88–1.94 Å
2) P1, 125.8 Å³ per formula unit, energy above the lowest 45.5 kcal/mol; a = 6.902 Å, b = 7.020 Å, c = 7.072 Å, α = 93.6 °, β = 117.5 °, γ = 117.8 °
   Y: 7 to 8 O at 2.15–3.15 Å
   Cr: 6 O at 1.74–2.24 Å
   O: 1 to 3 Cr at 1.74–2.24 Å, 1 to 3 Y at 2.15–3.15 Å, 0 to 1 O at 1.49 Å